## Relaxed crystal structures (calculated, machine-learned potential, ±0.03 eV per atom)

### Li2V3P3O12
Space group C2 (No. 5), 80 atoms in the conventional cell
Cell: a = 14.309 Å, b = 8.765 Å, c = 8.354 Å, β = 121.30 °
Li ×2 at 0.5000 0.8634 0.0000; neighbours 4 O at 2.05–2.08 Å
Li ×2 at 0.5000 0.1543 0.5000; neighbours 4 O at 2.04–2.14 Å
Li ×4 at 0.8114 0.0429 0.0868; neighbours 3 O at 2.01–2.14 Å
V ×4 at 0.2490 0.7512 0.7421; neighbours 6 O at 2.11–2.21 Å, 1 V at 2.83 Å
V ×4 at 0.6049 0.7503 0.3911; neighbours 6 O at 1.92–2.05 Å, 1 V at 2.83 Å
V ×4 at 0.6000 0.2481 0.8884; neighbours 6 O at 2.05–2.15 Å
P ×4 at 0.3480 0.1003 0.6856; neighbours 4 O at 1.51–1.57 Å
P ×2 at 0.5000 0.5581 0.0000; neighbours 4 O at 1.51–1.57 Å
P ×2 at 0.5000 0.4597 0.5000; neighbours 4 O at 1.51–1.56 Å
P ×4 at 0.3550 0.8937 0.1957; neighbours 4 O at 1.50–1.56 Å
O ×4 at 0.5471 0.1435 0.3080; neighbours 1 P at 1.52 Å, 1 Li at 2.04 Å, 1 V at 2.09 Å
O ×4 at 0.9356 0.9660 0.0622; neighbours 1 P at 1.51 Å, 1 Li at 2.01 Å, 1 V at 2.07 Å
O ×4 at 0.3444 0.1472 0.8555; neighbours 1 P at 1.51 Å, 1 V at 2.05 Å
O ×4 at 0.3314 0.9231 0.6757; neighbours 1 P at 1.57 Å, 2 V at 1.99–2.16 Å
O ×4 at 0.2553 0.1668 0.4988; neighbours 1 P at 1.54 Å, 2 V at 1.99–2.11 Å
O ×4 at 0.4513 0.5573 0.5868; neighbours 1 P at 1.51 Å, 1 V at 1.92 Å
O ×4 at 0.5868 0.6703 0.1488; neighbours 1 P at 1.57 Å, 2 V at 2.03–2.15 Å, 1 Li at 2.08 Å
O ×4 at 0.5908 0.3529 0.6475; neighbours 1 P at 1.56 Å, 1 Li at 2.14 Å, 2 V at 2.15 Å
O ×4 at 0.3559 0.8243 0.3604; neighbours 1 P at 1.50 Å, 1 V at 1.96 Å
O ×4 at 0.3295 0.0672 0.1876; neighbours 1 P at 1.56 Å, 1 Li at 2.14 Å, 2 V at 2.14–2.21 Å
O ×4 at 0.2638 0.8301 0.0028; neighbours 1 P at 1.56 Å, 1 Li at 2.09 Å, 2 V at 2.14–2.19 Å
O ×4 at 0.5382 0.8584 0.7952; neighbours 1 P at 1.52 Å, 1 Li at 2.05 Å, 1 V at 2.05 Å
Volume 223.8 Å³ per formula unit, formation energy -50.34 eV per formula unit

### LiVPO5
Space group P4/n (No. 85), 16 atoms in the conventional cell, origin choice 2
Cell: a = 6.169 Å, c = 5.021 Å
Li ×2 at 0.2500 0.7500 0.0000; neighbours 4 O at 1.97 Å
V ×2 at 0.7500 0.7500 0.7683; neighbours 5 O at 1.59–1.97 Å
P ×2 at 0.2500 0.7500 0.5000; neighbours 4 O at 1.53 Å
O ×8 at 0.2899 0.5600 0.3112; neighbours 1 P at 1.53 Å, 1 Li at 1.97 Å, 1 V at 1.97 Å
O ×2 at 0.7500 0.7500 0.0849; neighbours 1 V at 1.59 Å
Volume 95.5 Å³ per formula unit, formation energy -20.46 eV per formula unit

### LiV2P3O12
Space group P2_1/c (No. 14), 72 atoms in the conventional cell
Cell: a = 8.273 Å, b = 8.517 Å, c = 14.223 Å, β = 125.37 °
Li ×4 at 0.4921 0.7807 0.6770; neighbours 5 O at 1.91–2.45 Å
V ×4 at 0.1279 0.0333 0.3797; neighbours 6 O at 1.82–1.98 Å
V ×4 at 0.6442 0.9593 0.8852; neighbours 6 O at 1.77–1.98 Å
P ×4 at 0.9567 0.2545 0.9899; neighbours 4 O at 1.50–1.58 Å
P ×4 at 0.2509 0.3820 0.3530; neighbours 4 O at 1.51–1.55 Å
P ×4 at 0.5357 0.1140 0.6420; neighbours 4 O at 1.51–1.54 Å
O ×4 at 0.8752 0.8714 0.9367; neighbours 1 P at 1.58 Å, 1 V at 1.77 Å
O ×4 at 0.3069 0.8780 0.3801; neighbours 1 P at 1.51 Å, 1 V at 1.98 Å
O ×4 at 0.0243 0.6889 0.1046; neighbours 1 P at 1.52 Å, 1 V at 1.93 Å
O ×4 at 0.5956 0.5744 0.6706; neighbours 1 P at 1.54 Å, 1 V at 1.92 Å, 1 Li at 1.98 Å
O ×4 at 0.9862 0.3781 0.0738; neighbours 1 P at 1.50 Å, 1 V at 1.95 Å
O ×4 at 0.2206 0.2053 0.3312; neighbours 1 P at 1.53 Å, 1 V at 1.95 Å, 1 Li at 2.45 Å
O ×4 at 0.3276 0.4221 0.4753; neighbours 1 P at 1.51 Å, 1 V at 1.89 Å
O ×4 at 0.5837 0.9893 0.7325; neighbours 1 P at 1.53 Å, 1 Li at 1.91 Å, 1 V at 1.94 Å
O ×4 at 0.7580 0.1724 0.9340; neighbours 1 P at 1.52 Å, 1 Li at 1.96 Å, 1 V at 1.98 Å
O ×4 at 0.5094 0.2710 0.6847; neighbours 1 P at 1.54 Å, 1 V at 1.93 Å, 1 Li at 1.98 Å
O ×4 at 0.0623 0.4794 0.2696; neighbours 1 P at 1.55 Å, 1 V at 1.82 Å
O ×4 at 0.3336 0.0667 0.5326; neighbours 1 P at 1.54 Å, 1 V at 1.85 Å
Volume 204.3 Å³ per formula unit, formation energy -45.19 eV per formula unit

### Li5V3P8O29
Space group P1 (No. 1), 90 atoms in the conventional cell
Cell: a = 9.526 Å, b = 9.586 Å, c = 13.829 Å, α = 88.65 °, β = 87.32 °, γ = 60.70 °
Li: neighbours 3 to 5 O at 1.81–2.38 Å
V: neighbours 6 O at 1.76–2.02 Å
P: neighbours 4 O at 1.46–1.62 Å
O: neighbours 1 to 2 P at 1.46–1.62 Å, 0 to 2 Li at 1.81–2.38 Å, 0 to 1 V at 1.76–2.02 Å
Volume 550.1 Å³ per formula unit, formation energy -111.26 eV per formula unit

### Li5V3P8O29
Space group P1 (No. 1), 90 atoms in the conventional cell
Cell: a = 9.563 Å, b = 9.596 Å, c = 13.841 Å, α = 87.98 °, β = 88.56 °, γ = 60.21 °
Li: neighbours 4 to 5 O at 1.80–2.48 Å
V: neighbours 6 O at 1.73–2.04 Å
P: neighbours 4 O at 1.46–1.64 Å
O: neighbours 1 to 2 P at 1.46–1.64 Å, 0 to 2 Li at 1.80–2.48 Å, 0 to 1 V at 1.73–2.04 Å
Volume 550.8 Å³ per formula unit, formation energy -111.33 eV per formula unit

### Li4V3P8O29
Space group P1 (No. 1), 88 atoms in the conventional cell
Cell: a = 9.454 Å, b = 9.584 Å, c = 14.219 Å, α = 87.93 °, β = 89.19 °, γ = 60.49 °
Li: neighbours 4 to 5 O at 1.82–2.46 Å
V: neighbours 6 O at 1.76–2.11 Å
P: neighbours 4 O at 1.45–1.62 Å
O: neighbours 1 to 2 P at 1.45–1.62 Å, 0 to 2 Li at 1.82–2.46 Å, 0 to 1 V at 1.76–2.11 Å
Volume 560.2 Å³ per formula unit, formation energy -106.40 eV per formula unit

### Li6V3P8O29
Space group P-1 (No. 2), 92 atoms in the conventional cell
Cell: a = 9.600 Å, b = 9.603 Å, c = 13.756 Å, α = 89.58 °, β = 89.57 °, γ = 60.08 °
Li ×2 at 0.0897 0.6816 0.9422; neighbours 4 O at 1.91–2.25 Å
Li ×2 at 0.2298 0.6770 0.4414; neighbours 4 O at 1.90–2.21 Å
Li ×2 at 0.0911 0.2356 0.4421; neighbours 4 O at 1.92–2.22 Å
Li ×2 at 0.2309 0.0918 0.9389; neighbours 4 O at 1.90–2.11 Å
Li ×2 at 0.6829 0.2274 0.9440; neighbours 4 O at 1.90–2.32 Å
Li ×2 at 0.3188 0.9115 0.5581; neighbours 4 O at 1.89–2.18 Å
V ×2 at 0.4323 0.9998 0.7467; neighbours 6 O at 1.79–2.00 Å
V ×2 at 0.4375 0.5650 0.2501; neighbours 6 O at 1.84–2.02 Å
V ×2 at 0.9992 0.5658 0.7517; neighbours 6 O at 1.86–2.01 Å
P ×2 at 0.0888 0.6839 0.1569; neighbours 4 O at 1.49–1.60 Å
P ×2 at 0.2287 0.6840 0.6553; neighbours 4 O at 1.49–1.60 Å
P ×2 at 0.0860 0.2327 0.6581; neighbours 4 O at 1.49–1.59 Å
P ×2 at 0.3304 0.3363 0.8706; neighbours 4 O at 1.47–1.58 Å
P ×2 at 0.3300 0.3357 0.3697; neighbours 4 O at 1.47–1.57 Å
P ×2 at 0.2343 0.0888 0.1554; neighbours 4 O at 1.49–1.61 Å
P ×2 at 0.3163 0.9138 0.3410; neighbours 4 O at 1.49–1.58 Å
P ×2 at 0.6842 0.2288 0.1609; neighbours 4 O at 1.49–1.59 Å
O ×2 at 0.0054 0.7542 0.4317; neighbours 1 P at 1.49 Å, 2 Li at 1.90–1.94 Å
O ×2 at 0.0781 0.6704 0.6559; neighbours 1 P at 1.52 Å, 1 Li at 1.96 Å, 1 V at 2.01 Å
O ×2 at 0.2348 0.7624 0.9295; neighbours 1 P at 1.49 Å, 2 Li at 1.91–1.94 Å
O ×2 at 0.2537 0.6693 0.1563; neighbours 1 P at 1.52 Å, 1 Li at 1.96 Å, 1 V at 2.01 Å
O ×2 at 0.1001 0.5211 0.1726; neighbours 1 P at 1.53 Å, 1 V at 1.86 Å
O ×2 at 0.1845 0.4921 0.8257; neighbours 1 P at 1.58 Å, 1 V at 1.86 Å, 1 Li at 2.25 Å
O ×2 at 0.1005 0.3811 0.6750; neighbours 1 P at 1.52 Å, 1 V at 1.87 Å
O ×2 at 0.0052 0.2343 0.9318; neighbours 1 P at 1.49 Å, 2 Li at 1.90–1.94 Å
O ×2 at 0.0807 0.2507 0.1543; neighbours 1 P at 1.52 Å, 1 Li at 1.95 Å, 1 V at 2.01 Å
O ×2 at 0.3242 0.4905 0.3272; neighbours 1 P at 1.57 Å, 1 V at 1.89 Å, 1 Li at 2.21 Å
O ×2 at 0.3796 0.5217 0.6723; neighbours 1 P at 1.53 Å, 1 V at 1.86 Å
O ×2 at 0.1854 0.3257 0.3242; neighbours 1 P at 1.57 Å, 1 V at 1.87 Å, 1 Li at 2.22 Å
O ×2 at 0.3313 0.3517 0.9769; neighbours 1 P at 1.47 Å
O ×2 at 0.3160 0.3428 0.4765; neighbours 1 P at 1.47 Å
O ×2 at 0.3220 0.1892 0.8350; neighbours 1 P at 1.54 Å, 1 V at 2.00 Å, 1 Li at 2.11 Å
O ×2 at 0.5211 0.3783 0.1759; neighbours 1 P at 1.52 Å, 1 V at 1.86 Å
O ×2 at 0.4866 0.3270 0.8244; neighbours 1 P at 1.58 Å, 1 V at 1.84 Å, 1 Li at 2.32 Å
O ×2 at 0.2515 0.0808 0.6570; neighbours 1 P at 1.53 Å, 1 V at 1.95 Å, 1 Li at 1.97 Å
O ×2 at 0.2121 0.9977 0.2478; neighbours 2 P at 1.58–1.61 Å
O ×2 at 0.2431 0.0103 0.4300; neighbours 1 P at 1.49 Å, 2 Li at 1.92–1.96 Å
O ×2 at 0.2533 0.9935 0.0663; neighbours 1 P at 1.49 Å, 2 Li at 1.90–1.95 Å
O ×2 at 0.3796 0.1055 0.1775; neighbours 1 P at 1.51 Å, 1 V at 1.89 Å
O ×2 at 0.4893 0.1871 0.3343; neighbours 1 P at 1.56 Å, 1 V at 1.92 Å, 1 Li at 2.18 Å
O ×2 at 0.3324 0.9220 0.8373; neighbours 1 P at 1.53 Å, 1 V at 1.93 Å, 1 Li at 2.00 Å
O ×2 at 0.5178 0.0995 0.6790; neighbours 1 P at 1.56 Å, 1 V at 1.79 Å
O ×2 at 0.6667 0.2511 0.6549; neighbours 1 P at 1.51 Å, 1 Li at 1.97 Å, 1 V at 2.02 Å
O ×2 at 0.2072 0.7939 0.7474; neighbours 2 P at 1.59 Å
O ×2 at 0.2435 0.7634 0.5656; neighbours 1 P at 1.49 Å, 2 Li at 1.89–1.94 Å
O ×2 at 0.0014 0.7916 0.2501; neighbours 2 P at 1.59 Å
Volume 549.5 Å³ per formula unit, formation energy -116.58 eV per formula unit

### Li6V3P8O29
Space group Cc (No. 9), 184 atoms in the conventional cell
Cell: a = 16.620 Å, b = 9.557 Å, c = 13.841 Å, β = 90.87 °
Li ×4 at 0.6615 0.5689 0.0579; neighbours 4 O at 1.90–2.02 Å
Li ×4 at 0.8780 0.7729 0.5472; neighbours 4 O at 1.95–2.13 Å
Li ×4 at 0.9550 0.7287 0.0642; neighbours 4 O at 1.92–2.16 Å
Li ×4 at 0.6214 0.2954 0.9414; neighbours 4 O at 1.95–2.13 Å
Li ×4 at 0.8326 0.0619 0.4390; neighbours 4 O at 1.94–2.07 Å
Li ×4 at 0.9969 0.0550 0.9838; neighbours 3 O at 1.88–2.07 Å
V ×4 at 0.5054 0.0545 0.2502; neighbours 6 O at 1.77–2.01 Å
V ×4 at 0.7187 0.2868 0.7446; neighbours 6 O at 1.81–2.01 Å
V ×4 at 0.7818 0.2178 0.2583; neighbours 6 O at 1.76–2.01 Å
P ×4 at 0.6517 0.5757 0.8464; neighbours 4 O at 1.49–1.59 Å
P ×4 at 0.8908 0.7964 0.3323; neighbours 4 O at 1.49–1.58 Å
P ×4 at 0.8355 0.4879 0.1335; neighbours 4 O at 1.48–1.59 Å
P ×4 at 0.9593 0.7358 0.8499; neighbours 4 O at 1.50–1.59 Å
P ×4 at 0.5385 0.2496 0.6627; neighbours 4 O at 1.48–1.60 Å
P ×4 at 0.6143 0.2949 0.1591; neighbours 4 O at 1.49–1.60 Å
P ×4 at 0.6703 0.9877 0.3663; neighbours 4 O at 1.47–1.59 Å
P ×4 at 0.8401 0.0619 0.6534; neighbours 4 O at 1.50–1.61 Å
O ×4 at 0.6192 0.6151 0.5715; neighbours 1 P at 1.49 Å, 2 Li at 1.90–1.99 Å
O ×4 at 0.6761 0.5778 0.3354; neighbours 1 P at 1.53 Å, 1 V at 1.94 Å, 1 Li at 2.12 Å
O ×4 at 0.7240 0.6729 0.8501; neighbours 1 P at 1.52 Å, 1 V at 1.91 Å
O ×4 at 0.7584 0.5737 0.1478; neighbours 1 P at 1.54 Å, 1 V at 2.01 Å, 1 Li at 2.02 Å
O ×4 at 0.8110 0.7154 0.3158; neighbours 1 P at 1.55 Å, 1 V at 1.81 Å
O ×4 at 0.8819 0.8920 0.0635; neighbours 1 P at 1.50 Å, 2 Li at 1.95–1.98 Å
O ×4 at 0.8754 0.7993 0.8511; neighbours 1 P at 1.52 Å, 1 Li at 1.94 Å, 1 V at 2.01 Å
O ×4 at 0.8314 0.6369 0.7093; neighbours 1 P at 1.59 Å, 1 V at 1.76 Å
O ×4 at 0.8416 0.4210 0.0372; neighbours 1 P at 1.48 Å, 1 Li at 1.95 Å
O ×4 at 0.9080 0.5777 0.1650; neighbours 1 P at 1.54 Å, 1 V at 2.00 Å, 1 Li at 2.16 Å
O ×4 at 0.9610 0.6991 0.3321; neighbours 1 P at 1.49 Å, 1 V at 1.94 Å
O ×4 at 0.5052 0.3074 0.7626; neighbours 2 P at 1.59 Å
O ×4 at 0.9893 0.8119 0.5836; neighbours 1 P at 1.48 Å, 2 Li at 1.88–1.95 Å
O ×4 at 0.5051 0.2723 0.9402; neighbours 1 P at 1.50 Å, 2 Li at 1.95–1.96 Å
O ×4 at 0.9563 0.5787 0.8302; neighbours 1 P at 1.53 Å, 1 V at 1.88 Å
O ×4 at 0.5422 0.1980 0.1548; neighbours 1 P at 1.52 Å, 1 Li at 1.92 Å, 1 V at 2.01 Å
O ×4 at 0.6000 0.3913 0.2514; neighbours 2 P at 1.59 Å
O ×4 at 0.6007 0.4091 0.4333; neighbours 1 P at 1.49 Å, 2 Li at 1.90–2.00 Å
O ×4 at 0.6260 0.3031 0.6608; neighbours 1 P at 1.54 Å, 1 V at 1.92 Å, 1 Li at 1.97 Å
O ×4 at 0.5376 0.0914 0.6663; neighbours 1 P at 1.51 Å, 1 V at 1.90 Å
O ×4 at 0.5982 0.0682 0.3144; neighbours 1 P at 1.59 Å, 1 V at 1.77 Å
O ×4 at 0.6617 0.1643 0.8273; neighbours 1 P at 1.56 Å, 1 V at 1.90 Å, 1 Li at 2.13 Å
O ×4 at 0.6920 0.2136 0.1771; neighbours 1 P at 1.52 Å, 1 V at 1.86 Å
O ×4 at 0.6675 0.0099 0.9722; neighbours 1 P at 1.47 Å
O ×4 at 0.7611 0.1371 0.6700; neighbours 1 P at 1.52 Å, 1 V at 1.91 Å
O ×4 at 0.7487 0.0521 0.3268; neighbours 1 P at 1.55 Å, 1 V at 1.93 Å, 1 Li at 2.07 Å
O ×4 at 0.8319 0.0964 0.1576; neighbours 1 P at 1.52 Å, 1 V at 2.00 Å, 1 Li at 2.13 Å
O ×4 at 0.8883 0.1174 0.9230; neighbours 1 P at 1.50 Å, 3 Li at 1.96–2.07 Å
O ×4 at 0.8983 0.1018 0.7429; neighbours 2 P at 1.58–1.61 Å
Volume 549.6 Å³ per formula unit, formation energy -116.46 eV per formula unit